## Crystal structures of Mn (computed, from a machine-learned potential, ±7 meV/atom)

a) P4_132, 12.0 Å³ per formula unit, relative energy 31 meV/atom
   Mn: 12 to 14 Mn at 2.34–3.22 Å
b) Fm-3m, 11.9 Å³ per formula unit, relative energy 50 meV/atom
   Mn: 18 Mn at 2.56–3.62 Å
c) P6_3/mmc, 11.6 Å³ per formula unit, relative energy 63 meV/atom
   Mn: 18 Mn at 2.54–3.60 Å
d) I-43m, 11.8 Å³ per formula unit, relative energy 0 meV/atom
   Mn: 13 to 16 Mn at 2.23–3.64 Å
e) Im-3m, 12.1 Å³ per formula unit, relative energy 54 meV/atom
   Mn: 14 Mn at 2.51–2.89 Å
f) P-1, 12.2 Å³ per formula unit, relative energy 132 meV/atom
   Mn: 13 to 17 Mn at 2.29–3.75 Å


## Crystal structures of Mn12O5F19 (±20 kJ/mol)

a) P1, 426.9 Å³ per formula unit, energy above the lowest 10.8 kJ/mol
   Mn: 1 to 2 O at 1.77–2.17 Å, 4 to 5 F at 1.94–2.41 Å
   O: 3 Mn at 1.77–2.17 Å
   F: 3 Mn at 1.94–2.41 Å
b) P1, 427.3 Å³ per formula unit, energy above the lowest 0.0 kJ/mol
   Mn: 0 to 2 O at 1.80–2.16 Å, 4 to 6 F at 1.93–2.34 Å
   O: 3 Mn at 1.80–2.16 Å
   F: 2 to 3 Mn at 1.93–2.34 Å
c) P1, 413.4 Å³ per formula unit, energy above the lowest 45.1 kJ/mol
   Mn: 4 to 6 F at 1.90–2.47 Å, 1 to 2 O at 1.81–2.16 Å
   O: 3 to 4 Mn at 1.81–2.16 Å
   F: 2 to 4 Mn at 1.90–2.47 Å
d) P1, 425.5 Å³ per formula unit, energy above the lowest 30.0 kJ/mol
   Mn: 0 to 2 O at 1.77–2.39 Å, 4 to 6 F at 1.93–2.31 Å
   O: 3 Mn at 1.77–2.39 Å
   F: 3 Mn at 1.93–2.31 Å


## Crystal structures of Mn13Si2Sb2O28 (±30 kJ/mol)

1) Cm, 532.5 Å³ per formula unit, relative energy 6.4 kJ/mol; a = 5.527 Å, b = 22.480 Å, c = 8.731 Å, β = 100.9 °
   Mn: 5 to 6 O at 1.55–2.57 Å, 0 to 1 Mn at 2.80 Å
   Si: 4 O at 1.60–1.65 Å
   Sb: 6 O at 1.96–2.09 Å
   O: 1 to 3 Mn at 1.55–2.57 Å, 0 to 1 Si at 1.60–1.65 Å, 0 to 1 Sb at 1.96–2.09 Å

2) P1, 533.8 Å³ per formula unit, relative energy 0.0 kJ/mol; a = 5.547 Å, b = 8.799 Å, c = 11.479 Å, α = 87.2 °, β = 76.4 °, γ = 78.6 °
   Mn: 4 to 6 O at 1.56–2.64 Å, 0 to 1 Mn at 2.80 Å
   Si: 4 O at 1.60–1.69 Å
   Sb: 6 O at 1.95–2.11 Å
   O: 1 to 3 Mn at 1.56–2.64 Å, 0 to 1 Si at 1.60–1.69 Å, 0 to 1 Sb at 1.95–2.11 Å